Relaxed crystal structure (calculated, ±0.7 kcal/mol per atom)

Cs2AgNdF6
Space group Fm-3m (No. 225), 40 atoms in the conventional cell
Cell: a = 9.335 Å
Cs ×8 at 0.7500 0.7500 0.7500; neighbours 12 F at 3.30 Å
Nd ×4 at 0.5000 0.0000 0.0000; neighbours 6 F at 2.24 Å
Ag ×4 at 0.5000 0.0000 0.5000; neighbours 6 F at 2.42 Å
F ×24 at 0.7596 0.0000 0.5000; neighbours 1 Nd at 2.24 Å, 1 Ag at 2.42 Å, 4 Cs at 3.30 Å
Volume 203.4 Å³ per formula unit, formation energy -723 kcal/mol

* * *

Relaxed crystal structure (±3 kJ/mol per atom)

### Cs2AgPrF6
Space group Fm-3m (No. 225), 40 atoms in the conventional cell
Cell: a = 9.355 Å
Cs ×8 at 0.2500 0.2500 0.2500; neighbours 12 F at 3.31 Å
Pr ×4 at 0.0000 0.5000 0.5000; neighbours 6 F at 2.26 Å
Ag ×4 at 0.5000 0.5000 0.5000; neighbours 6 F at 2.42 Å
F ×24 at 0.7586 0.0000 0.0000; neighbours 1 Pr at 2.26 Å, 1 Ag at 2.42 Å, 4 Cs at 3.31 Å
Volume 204.7 Å³ per formula unit, formation energy -3014 kJ/mol